Crystal structures (computed, machine-learned potential, ±0.05 eV/atom)

LiPrS2
Space group P4/mmm (No. 123), 4 atoms in the conventional cell
Cell: a = 4.025 Å, c = 5.440 Å
Li ×1 at 0.0000 0.0000 0.0000
Pr ×1 at 0.5000 0.5000 0.5000
S ×1 at 0.0000 0.0000 0.5000
S ×1 at 0.5000 0.5000 0.0000
Volume 88.1 Å³ per formula unit, formation energy -1.993 eV/atom

---

LiPrSn
Space group F-43m (No. 216), 12 atoms in the conventional cell
Cell: a = 6.659 Å
Li ×4 at 0.2500 0.2500 0.7500
Pr ×4 at 0.0000 0.5000 0.0000
Sn ×4 at 0.5000 0.5000 0.0000
Volume 73.8 Å³ per formula unit, formation energy -0.599 eV/atom

---

Li2Pr5Sn7
Space group P2_12_12_1 (No. 19), 56 atoms in the conventional cell
Cell: a = 6.211 Å, b = 13.661 Å, c = 17.252 Å
Li ×4 at 0.4148 0.2298 0.0200
Li ×4 at 0.1172 0.7666 0.2277
Pr ×4 at 0.3606 0.1804 0.5400
Pr ×4 at 0.6360 0.0003 0.0184
Pr ×4 at 0.1463 0.4959 0.2647
Pr ×4 at 0.6469 0.4236 0.1237
Pr ×4 at 0.3609 0.1760 0.2162
Sn ×4 at 0.1324 0.0612 0.0652
Sn ×4 at 0.0916 0.1215 0.3778
Sn ×4 at 0.1522 0.0573 0.6873
Sn ×4 at 0.1988 0.6904 0.3723
Sn ×4 at 0.1378 0.3480 0.1212
Sn ×4 at 0.3309 0.3105 0.3775
Sn ×4 at 0.6148 0.1267 0.3779
Volume 366.0 Å³ per formula unit, formation energy -0.824 eV/atom

---

LiPrTl2
Space group Fm-3m (No. 225), 16 atoms in the conventional cell
Cell: a = 7.363 Å
Li ×4 at 0.0000 0.0000 0.0000
Pr ×4 at 0.5000 0.5000 0.5000
Tl ×8 at 0.2500 0.2500 0.7500
Volume 99.8 Å³ per formula unit, formation energy -0.434 eV/atom

Crystal structure

LiPrZn2
Space group Fm-3m (No. 225), 16 atoms in the conventional cell
Cell: a = 6.893 Å
Li ×4 at 0.0000 0.0000 0.0000; neighbours 8 Zn at 2.98 Å, 6 Pr at 3.45 Å
Pr ×4 at 0.0000 0.0000 0.5000; neighbours 8 Zn at 2.98 Å, 6 Li at 3.45 Å, 12 Pr at 4.87 Å
Zn ×8 at 0.2500 0.2500 0.2500; neighbours 4 Li at 2.98 Å, 4 Pr at 2.98 Å
Volume 81.9 Å³ per formula unit, formation energy -0.241 eV/atom